CuTeO3 polymorphs (computed, from a machine-learned potential, ±7 meV/atom)

1) P2_1/c, 69.3 Å³ per formula unit, relative energy 0 meV/atom; a = 5.185 Å, b = 9.034 Å, c = 7.533 Å, β = 128.3 °
   Cu (0.374, 0.481, 0.631): 5 O at 1.91–2.41 Å
   Te (0.155, 0.798, 0.400): 4 O at 1.87–2.40 Å
   O (0.576, 0.862, 0.639): 1 Te at 1.87 Å, 1 Cu at 1.91 Å
   O (0.703, 0.394, 0.611): 1 Te at 1.90 Å, 2 Cu at 1.97 Å
   O (0.141, 0.640, 0.650): 2 Te at 1.92–2.40 Å, 2 Cu at 1.94–2.41 Å
2) Pnma, 69.4 Å³ per formula unit, relative energy 5 meV/atom; a = 12.639 Å, b = 7.547 Å, c = 5.818 Å
   Cu (0.410, 0.455, 0.340): 5 O at 1.92–2.40 Å
   Te (0.838, 0.750, 0.608): 4 O at 1.87–2.26 Å
   Te (0.885, 0.250, 0.669): 3 O at 1.87–1.89 Å
   O (0.516, 0.750, 0.930): 2 Te at 1.87–2.26 Å, 2 Cu at 2.40 Å
   O (0.683, 0.750, 0.612): 2 Cu at 1.96 Å, 1 Te at 1.97 Å
   O (0.331, 0.553, 0.087): 1 Te at 1.87 Å, 1 Cu at 1.92 Å
   O (0.452, 0.069, 0.661): 1 Te at 1.89 Å, 2 Cu at 1.95 Å
3) Pnma, 60.3 Å³ per formula unit, relative energy 9 meV/atom; a = 5.961 Å, b = 7.198 Å, c = 5.622 Å
   Cu (0.000, 0.500, 0.000): 4 O at 1.92–2.04 Å
   Te (0.497, 0.750, 0.998): 3 O at 1.91 Å
   O (0.199, 0.941, 0.405): 1 Te at 1.91 Å, 1 Cu at 1.92 Å
   O (0.546, 0.750, 0.662): 1 Te at 1.91 Å, 2 Cu at 2.04 Å

* * *

CuTeO4 polymorphs (±0.9 kcal/mol)

1) P2_1/c, 66.1 Å³ per formula unit, energy above the lowest 0.0 kcal/mol; a = 4.683 Å, b = 10.303 Å, c = 7.182 Å, β = 130.3 °
   Cu: 6 O at 1.91–2.28 Å
   Te: 6 O at 1.85–1.98 Å
   O: 1 to 2 Te at 1.85–1.98 Å, 1 to 2 Cu at 1.91–2.28 Å
2) P2_1/c, 85.7 Å³ per formula unit, energy above the lowest 30.3 kcal/mol; a = 6.587 Å, b = 8.661 Å, c = 12.033 Å, β = 92.7 °
   Cu: 4 to 5 O at 1.91–2.40 Å
   Te: 4 O at 1.79–1.84 Å
   O: 1 Te at 1.79–1.84 Å, 1 to 2 Cu at 1.91–2.40 Å
3) Imma, 78.7 Å³ per formula unit, energy above the lowest 20.0 kcal/mol; a = 5.647 Å, b = 5.904 Å, c = 9.442 Å
   Cu: 6 O at 1.98–2.45 Å
   Te: 6 O at 1.90–1.97 Å
   O: 1 to 2 Te at 1.90–1.97 Å, 1 to 2 Cu at 1.98–2.45 Å
4) Cmmm, 69.4 Å³ per formula unit, energy above the lowest 0.0 kcal/mol; a = 6.232 Å, b = 7.472 Å, c = 2.980 Å
   Cu: 6 O at 1.94–2.46 Å
   Te: 6 O at 1.88–1.96 Å
   O: 1 to 2 Te at 1.88–1.96 Å, 1 to 2 Cu at 1.94–2.46 Å